## Relaxed crystal structure (calculated, machine-learned potential, ±3 kJ/mol per atom)

### N3SeS4Cl3
Space group P2_1/c (No. 14), 88 atoms in the conventional cell
Cell: a = 10.216 Å, b = 13.385 Å, c = 13.995 Å, β = 100.59 °
Se ×4; neighbours 2 Cl at 2.22–2.28 Å
Se ×4; neighbours 2 Cl at 2.24 Å
S ×4; neighbours 2 N at 1.54–1.57 Å
S ×4; neighbours 2 N at 1.54–1.57 Å
S ×4; neighbours 2 N at 1.54–1.58 Å
S ×4; neighbours 2 N at 1.54–1.58 Å
S ×4; neighbours 1 N at 1.56 Å, 1 S at 2.09 Å
S ×4; neighbours 1 N at 1.56 Å, 1 S at 2.08 Å
S ×4; neighbours 1 N at 1.57 Å, 1 S at 2.09 Å
S ×4; neighbours 1 N at 1.57 Å, 1 S at 2.08 Å
N ×4; neighbours 2 S at 1.54–1.56 Å
N ×4; neighbours 2 S at 1.54–1.56 Å
N ×4; neighbours 2 S at 1.54–1.57 Å
N ×4; neighbours 2 S at 1.57 Å
N ×4; neighbours 2 S at 1.54–1.57 Å
N ×4; neighbours 2 S at 1.57 Å
Cl ×4
Cl ×4; neighbours 1 Se at 2.22 Å
Cl ×4; neighbours 1 Se at 2.24 Å
Cl ×4; neighbours 1 Se at 2.24 Å
Cl ×4
Cl ×4; neighbours 1 Se at 2.28 Å
Volume 235.1 Å³ per formula unit, formation energy 240 kJ/mol

* * *

TeN2SeSCl2
Space group Pbca (No. 61), 56 atoms in the conventional cell
Cell: a = 7.920 Å, b = 19.651 Å, c = 8.381 Å
Te ×8 at 0.9335 0.0884 0.1083; neighbours 1 N at 2.01 Å, 2 Cl at 2.41–2.76 Å, 1 Se at 2.55 Å
Se ×8 at 0.8251 0.2031 0.0095; neighbours 1 N at 1.82 Å, 1 Te at 2.55 Å
S ×8 at 0.9520 0.3823 0.2480; neighbours 2 N at 1.55 Å
N ×8 at 0.0014 0.5666 0.6174; neighbours 1 S at 1.55 Å, 1 Te at 2.01 Å
N ×8 at 0.6322 0.8149 0.3010; neighbours 1 S at 1.55 Å, 1 Se at 1.82 Å
Cl ×8 at 0.7480 0.1481 0.3757; neighbours 1 Te at 2.76 Å
Cl ×8 at 0.6683 0.0316 0.0596; neighbours 1 Te at 2.41 Å
Volume 163.0 Å³ per formula unit, formation energy 91 kJ/mol